Isostructural OsQTe, Q = P, As and Sb, P2_1/c (No. 14) (computed, ±0.7 kcal/mol per atom)

compound,a (Å),b (Å),c (Å),β (°),Q–Os distance (Å),energy of formation (kcal/mol)
OsPTe,6.163,6.158,6.294,112.8,2.42,-13
OsAsTe,6.328,6.294,6.438,113.3,2.52,-10
OsSbTe,6.609,6.521,6.672,113.8,2.66,-11

---

Mixtures of solids and their lowest-energy products at 0 K

OsTe2 + Ti ⟶ Os + TiTe2   -44 ± 4 kcal/mol
Ta2O5 + Hg: no products of lower energy found
YCl3 + Th: no products of lower energy found
2 CeF4 + Sn ⟶ 2 CeF3 + SnF2   -70 ± 5 kcal/mol
7 PdSe2 + 7 Re ⟶ Re3Pd + 6 PdSe + 4 ReSe2   -79 ± 20 kcal/mol
HfCl4 + PmCl3: no products of lower energy found
4 FeF3 + 3 Th ⟶ 4 Fe + 3 ThF4   -563 ± 9 kcal/mol
3 SnF4 + 4 Nd ⟶ 3 Sn + 4 NdF3   -731 ± 9 kcal/mol

---

Relaxed crystal structure (±0.05 eV/atom)

### Ti2OsNi
Space group P4/mmm (No. 123), 4 atoms in the conventional cell
Cell: a = 4.289 Å, c = 3.071 Å
Ti ×2 at 0.0000 0.5000 0.5000; neighbours 4 Os at 2.64 Å, 4 Ni at 2.64 Å, 6 Ti at 3.03–3.07 Å
Ni ×1 at 0.0000 0.0000 0.0000; neighbours 8 Ti at 2.64 Å, 4 Os at 3.03 Å, 2 Ni at 3.07 Å
Os ×1 at 0.5000 0.5000 0.0000; neighbours 8 Ti at 2.64 Å, 4 Ni at 3.03 Å, 2 Os at 3.07 Å
Volume 56.5 Å³ per formula unit, formation energy -0.485 eV/atom

---

Relaxed crystal structures (±5 kJ/mol per atom)

TiOs
Space group Pm-3m (No. 221), 2 atoms in the conventional cell
Cell: a = 3.075 Å
Ti ×1 at 0.0000 0.0000 0.0000
Os ×1 at 0.5000 0.5000 0.5000
Volume 29.1 Å³ per formula unit, formation energy -130 kJ/mol

TiV2Os
Space group Fm-3m (No. 225), 16 atoms in the conventional cell
Cell: a = 6.075 Å
Ti ×4 at 0.0000 0.5000 0.5000
V ×8 at 0.7500 0.7500 0.7500
Os ×4 at 0.0000 0.5000 0.0000
Volume 56.0 Å³ per formula unit, formation energy -115 kJ/mol

Ti2VOs
Space group Fm-3m (No. 225), 16 atoms in the conventional cell
Cell: a = 6.206 Å
Ti ×8 at 0.2500 0.7500 0.2500
V ×4 at 0.0000 0.5000 0.5000
Os ×4 at 0.5000 0.5000 0.5000
Volume 59.8 Å³ per formula unit, formation energy -119 kJ/mol

Ti2OsZn
Space group P4/mmm (No. 123), 4 atoms in the conventional cell
Cell: a = 4.387 Å, c = 3.099 Å
Ti ×2 at 0.5000 0.0000 0.5000
Zn ×1 at 0.5000 0.5000 0.0000
Os ×1 at 0.0000 0.0000 0.0000
Volume 59.6 Å³ per formula unit, formation energy -157 kJ/mol

---

Relaxed crystal structures (±6 kJ/mol per atom)

Tl3Os3O10
Space group I4_1/amd (No. 141), 128 atoms in the conventional cell, origin choice 2
Cell: a = 7.238 Å, c = 30.768 Å
Tl ×16 at 0.2398 0.2500 0.9155; neighbours 7 O at 2.36–2.70 Å
Tl ×8 at 0.5000 0.5000 0.0000; neighbours 8 O at 2.16–2.54 Å
Os ×16 at 0.7498 0.7500 0.9170; neighbours 6 O at 1.91–1.98 Å
Os ×8 at 0.0000 0.5000 0.0000; neighbours 6 O at 1.92–1.96 Å
O ×8 at 0.5000 0.7500 0.9429; neighbours 2 Os at 1.98 Å, 2 Tl at 2.52 Å
O ×32 at 0.2007 0.9462 0.9590; neighbours 2 Os at 1.95 Å, 2 Tl at 2.54–2.59 Å
O ×8 at 0.5000 0.2500 0.9616; neighbours 4 Tl at 2.16–2.36 Å
O ×8 at 0.0000 0.2500 0.9787; neighbours 2 Os at 1.92 Å, 2 Tl at 2.61 Å
O ×8 at 0.0000 0.2500 0.1025; neighbours 2 Os at 1.91 Å, 2 Tl at 2.70 Å
O ×16 at 0.6877 0.0623 0.1250; neighbours 2 Os at 1.93 Å, 2 Tl at 2.63 Å
Volume 201.5 Å³ per formula unit, formation energy -1522 kJ/mol

Ba2GdRuO6
Space group C2/m (No. 12), 20 atoms in the conventional cell
Cell: a = 10.240 Å, b = 5.911 Å, c = 5.914 Å, β = 125.28 °
Ba ×4 at 0.2501 0.0000 0.2501; neighbours 12 O at 2.90–3.03 Å
Gd ×2 at 0.0000 0.5000 0.0000; neighbours 6 O at 2.23 Å
Ru ×2 at 0.5000 0.5000 0.5000; neighbours 6 O at 1.95 Å
O ×4 at 0.2671 0.5000 0.2781; neighbours 1 Ru at 1.95 Å, 1 Gd at 2.23 Å, 4 Ba at 2.90–3.03 Å
O ×8 at 0.5055 0.2670 0.7384; neighbours 1 Ru at 1.95 Å, 1 Gd at 2.23 Å, 4 Ba at 2.93–2.99 Å
Volume 146.1 Å³ per formula unit, formation energy -2603 kJ/mol

Tm2V2O7
Space group Fd-3m (No. 227), 88 atoms in the conventional cell, origin choice 2
Cell: a = 9.909 Å
Tm ×16 at 0.0000 0.5000 0.0000; neighbours 8 O at 2.15–2.42 Å
V ×16 at 0.5000 0.5000 0.0000; neighbours 6 O at 1.93 Å
O ×8 at 0.1250 0.1250 0.6250; neighbours 4 Tm at 2.15 Å
O ×48 at 0.5821 0.3750 0.8750; neighbours 2 V at 1.93 Å, 2 Tm at 2.42 Å
Volume 121.6 Å³ per formula unit, formation energy -3401 kJ/mol

Yb2RhPd
Space group Fm-3m (No. 225), 16 atoms in the conventional cell
Cell: a = 6.755 Å
Yb ×8 at 0.7500 0.7500 0.7500; neighbours 4 Rh at 2.92 Å, 4 Pd at 2.92 Å, 6 Yb at 3.38 Å
Pd ×4 at 0.0000 0.5000 0.5000; neighbours 8 Yb at 2.92 Å, 6 Rh at 3.38 Å
Rh ×4 at 0.0000 0.5000 0.0000; neighbours 8 Yb at 2.92 Å, 6 Pd at 3.38 Å
Volume 77.1 Å³ per formula unit, formation energy -251 kJ/mol

ErRhGe
Space group Pnma (No. 62), 12 atoms in the conventional cell
Cell: a = 6.818 Å, b = 4.242 Å, c = 7.455 Å
Er ×4 at 0.5035 0.2500 0.6941; neighbours 6 Ge at 2.95–3.41 Å, 6 Rh at 2.96–3.29 Å, 6 Er at 3.51–4.24 Å
Ge ×4 at 0.2883 0.2500 0.1072; neighbours 4 Rh at 2.51–2.60 Å, 6 Er at 2.95–3.41 Å
Rh ×4 at 0.8446 0.7500 0.5662; neighbours 4 Ge at 2.51–2.60 Å, 6 Er at 2.96–3.29 Å, 2 Rh at 3.16 Å
Volume 53.9 Å³ per formula unit, formation energy -308 kJ/mol

Cs2MgTm2W4O16
Space group P1 (No. 1), 25 atoms in the conventional cell
Cell: a = 7.238 Å, b = 7.424 Å, c = 7.950 Å, α = 63.69 °, β = 88.02 °, γ = 61.93 °
Cs ×1 at 0.2373 0.1955 0.8728; neighbours 15 O at 2.75–4.04 Å
Cs ×1 at 0.7797 0.7766 0.1383; neighbours 14 O at 2.86–3.93 Å
Tm ×1 at 0.7372 0.2553 0.2024; neighbours 7 O at 2.23–2.47 Å
Tm ×1 at 0.2536 0.7290 0.8004; neighbours 7 O at 2.21–2.44 Å
Mg ×1 at 0.0111 0.6220 0.5253; neighbours 4 O at 1.94–2.02 Å
W ×1 at 0.7109 0.2964 0.6823; neighbours 6 O at 1.78–2.16 Å
W ×1 at 0.3116 0.7063 0.3116; neighbours 6 O at 1.79–2.14 Å
W ×1 at 0.2975 0.2115 0.3189; neighbours 6 O at 1.79–2.12 Å
W ×1 at 0.6728 0.8085 0.6955; neighbours 6 O at 1.83–2.07 Å
O ×1 at 0.6290 0.0726 0.7309; neighbours 2 W at 1.90–1.98 Å, 2 Cs at 2.86–2.90 Å
O ×1 at 0.3784 0.9253 0.2728; neighbours 2 W at 1.80–2.12 Å, 2 Cs at 2.80–2.94 Å
O ×1 at 0.2119 0.4548 0.3943; neighbours 2 W at 1.97–2.14 Å, 1 Mg at 2.02 Å, 2 Cs at 2.96–3.38 Å
O ×1 at 0.7764 0.5565 0.6111; neighbours 1 Mg at 2.00 Å, 2 W at 2.04–2.07 Å, 2 Cs at 3.12–3.37 Å
O ×1 at 0.3859 0.3693 0.0920; neighbours 1 W at 1.95 Å, 2 Tm at 2.33–2.38 Å, 2 Cs at 3.05–3.80 Å
O ×1 at 0.6122 0.6371 0.9138; neighbours 1 W at 1.83 Å, 2 Tm at 2.44–2.47 Å, 2 Cs at 2.95–3.60 Å
O ×1 at 0.9701 0.1114 0.6621; neighbours 1 W at 1.78 Å, 1 Tm at 2.32 Å, 1 Cs at 3.04 Å
O ×1 at 0.0309 0.8853 0.3341; neighbours 1 W at 1.89 Å, 1 Mg at 1.94 Å, 1 Tm at 2.30 Å, 2 Cs at 3.01–4.04 Å
O ×1 at 0.6010 0.4493 0.3766; neighbours 2 W at 1.93–2.16 Å, 1 Tm at 2.30 Å, 1 Cs at 3.14 Å
O ×1 at 0.3909 0.5500 0.6164; neighbours 2 W at 2.07–2.13 Å, 1 Tm at 2.30 Å, 1 Cs at 3.19 Å
O ×1 at 0.6298 0.0244 0.4143; neighbours 2 W at 2.02–2.08 Å, 1 Tm at 2.23 Å, 1 Cs at 3.30 Å
O ×1 at 0.3564 0.9768 0.5890; neighbours 2 W at 1.97–2.01 Å, 1 Tm at 2.29 Å, 1 Cs at 3.20 Å
O ×1 at 0.7552 0.2251 0.9300; neighbours 1 W at 1.79 Å, 1 Tm at 2.27 Å, 3 Cs at 2.90–3.91 Å
O ×1 at 0.2441 0.7796 0.0670; neighbours 1 W at 1.79 Å, 1 Tm at 2.30 Å, 3 Cs at 2.75–3.93 Å
O ×1 at 0.0305 0.2985 0.2262; neighbours 1 W at 1.79 Å, 1 Tm at 2.32 Å, 2 Cs at 2.86–3.36 Å
O ×1 at 0.9774 0.6990 0.7385; neighbours 1 W at 1.94 Å, 1 Mg at 1.99 Å, 1 Tm at 2.21 Å, 2 Cs at 2.94–3.61 Å
Volume 329.6 Å³ per formula unit, formation energy -6245 kJ/mol

Pd3Zn
Space group I4/mmm (No. 139), 8 atoms in the conventional cell
Cell: a = 3.894 Å, c = 7.523 Å
Zn ×2 at 0.0000 0.0000 0.0000; neighbours 12 Pd at 2.71–2.75 Å
Pd ×4 at 0.5000 0.0000 0.7500; neighbours 4 Zn at 2.71 Å, 8 Pd at 2.71–2.75 Å
Pd ×2 at 0.0000 0.0000 0.5000; neighbours 8 Pd at 2.71 Å, 4 Zn at 2.75 Å
Volume 57.0 Å³ per formula unit, formation energy -144 kJ/mol

ThZn11
Space group Pmmm (No. 47), 12 atoms in the conventional cell
Cell: a = 4.309 Å, b = 5.123 Å, c = 9.213 Å
Th ×1 at 0.0000 0.0000 0.0000; neighbours 18 Zn at 3.21–3.35 Å, 4 Th at 4.31–5.12 Å
Zn ×2 at 0.0000 0.0000 0.3505; neighbours 11 Zn at 2.56–2.91 Å, 1 Th at 3.23 Å
Zn ×2 at 0.0000 0.5000 0.7895; neighbours 9 Zn at 2.54–2.90 Å, 2 Th at 3.21 Å
Zn ×1 at 0.5000 0.0000 0.5000; neighbours 8 Zn at 2.56–2.70 Å
Zn ×1 at 0.5000 0.5000 0.0000; neighbours 8 Zn at 2.57–2.90 Å, 4 Th at 3.35 Å
Zn ×4 at 0.5000 0.2406 0.2389; neighbours 8 Zn at 2.46–2.70 Å, 2 Th at 3.32 Å
Zn ×1 at 0.0000 0.5000 0.5000; neighbours 6 Zn at 2.67–2.91 Å
Volume 203.4 Å³ per formula unit, formation energy -103 kJ/mol

---

Relaxed crystal structures (±1.2 kcal/mol per atom)

### TmOsB2
Space group Pnma (No. 62), 16 atoms in the conventional cell
Cell: a = 5.803 Å, b = 5.246 Å, c = 6.301 Å
Tm ×4 at 0.5110 0.2500 0.3341; neighbours 8 B at 2.56–2.88 Å, 7 Os at 2.92–3.40 Å, 4 Tm at 3.09–3.36 Å
B ×8 at 0.8605 0.0810 0.5370; neighbours 2 B at 1.77–1.89 Å, 3 Os at 2.23 Å, 4 Tm at 2.56–2.88 Å
Os ×4 at 0.6783 0.2500 0.8173; neighbours 6 B at 2.23 Å, 7 Tm at 2.92–3.40 Å, 2 Os at 3.02 Å
Volume 48.0 Å³ per formula unit, formation energy -57 kcal/mol

### K2LiCeCl6
Space group Fm-3m (No. 225), 40 atoms in the conventional cell
Cell: a = 10.392 Å
K ×8 at 0.2500 0.2500 0.7500; neighbours 12 Cl at 3.68 Å
Li ×4 at 0.0000 0.0000 0.5000; neighbours 6 Cl at 2.49 Å
Ce ×4 at 0.0000 0.5000 0.5000; neighbours 6 Cl at 2.70 Å
Cl ×24 at 0.7603 0.0000 0.5000; neighbours 1 Li at 2.49 Å, 1 Ce at 2.70 Å, 4 K at 3.68 Å
Volume 280.5 Å³ per formula unit, formation energy -545 kcal/mol

### SrEuInSbO6
Space group F-43m (No. 216), 40 atoms in the conventional cell
Cell: a = 8.093 Å
Sr ×4 at 0.0000 0.0000 0.0000; neighbours 12 O at 2.86 Å
Eu ×4 at 0.5000 0.0000 0.0000; neighbours 12 O at 2.86 Å
In ×4 at 0.7500 0.2500 0.2500; neighbours 6 O at 2.10 Å
Sb ×4 at 0.2500 0.7500 0.7500; neighbours 6 O at 1.95 Å
O ×24 at 0.0090 0.2500 0.2500; neighbours 1 Sb at 1.95 Å, 1 In at 2.10 Å, 2 Sr at 2.86 Å, 2 Eu at 2.86 Å
Volume 132.5 Å³ per formula unit, formation energy -571 kcal/mol

### TlCu7Se4
Space group Cm (No. 8), 24 atoms in the conventional cell
Cell: a = 14.549 Å, b = 3.916 Å, c = 10.349 Å, β = 134.24 °
Tl ×2 at 0.9995 0.0000 0.9904; neighbours 8 Se at 3.29–3.43 Å
Cu ×2 at 0.9771 0.0000 0.3548; neighbours 3 Se at 2.41–2.56 Å
Cu ×2 at 0.1808 0.5000 0.9005; neighbours 4 Se at 2.40–2.60 Å
Cu ×2 at 0.1240 0.5000 0.6023; neighbours 3 Se at 2.42–2.52 Å
Cu ×2 at 0.8679 0.5000 0.3955; neighbours 3 Se at 2.37–2.48 Å
Cu ×2 at 0.8376 0.5000 0.1217; neighbours 4 Se at 2.46–2.67 Å
Cu ×2 at 0.2108 0.0000 0.5186; neighbours 4 Se at 2.39–2.71 Å
Cu ×2 at 0.0185 0.0000 0.6544; neighbours 3 Se at 2.43–2.46 Å
Se ×2 at 0.7526 0.0000 0.1917; neighbours 6 Cu at 2.40–2.67 Å, 2 Tl at 3.32 Å
Se ×2 at 0.0751 0.5000 0.3256; neighbours 6 Cu at 2.42–2.56 Å, 2 Tl at 3.43 Å
Se ×2 at 0.9325 0.5000 0.6780; neighbours 5 Cu at 2.37–2.60 Å, 2 Tl at 3.29 Å
Se ×2 at 0.2457 0.0000 0.8126; neighbours 7 Cu at 2.46–2.71 Å, 2 Tl at 3.37 Å
Volume 211.2 Å³ per formula unit, formation energy -74 kcal/mol

### ZnTiO6F6
Space group P1 (No. 1), 28 atoms in the conventional cell
Cell: a = 4.923 Å, b = 5.042 Å, c = 16.293 Å, α = 86.06 °, β = 88.01 °, γ = 81.79 °
Ti ×1 at 0.3846 0.7878 0.4974; neighbours 6 F at 1.75–1.97 Å
Ti ×1 at 0.1094 0.4757 0.9872; neighbours 6 F at 1.75–1.95 Å
Zn ×1 at 0.7061 0.2285 0.5413; neighbours 5 F at 1.95–2.17 Å, 1 O at 2.19 Å
Zn ×1 at 0.5638 0.9947 0.0304; neighbours 5 F at 1.98–2.12 Å, 1 O at 2.33 Å
O ×1 at 0.7982 0.3561 0.6620; neighbours 1 O at 1.29 Å, 1 Zn at 2.19 Å
O ×1 at 0.4837 0.8841 0.7885; neighbours 1 O at 1.27 Å
O ×1 at 0.8288 0.8885 0.2970; neighbours 1 O at 1.27 Å
O ×1 at 0.4566 0.4906 0.2493; neighbours 1 O at 1.25 Å
O ×1 at 0.9695 0.0780 0.2796; neighbours 2 O at 1.27 Å
O ×1 at 0.5519 0.5932 0.1848; neighbours 2 O at 1.25–1.29 Å
O ×1 at 0.9188 0.1549 0.7068; neighbours 2 O at 1.24–1.29 Å
O ×1 at 0.4259 0.6494 0.7830; neighbours 2 O at 1.27 Å
O ×1 at 0.0171 0.2179 0.3378; neighbours 1 O at 1.27 Å
O ×1 at 0.4276 0.8247 0.1594; neighbours 1 O at 1.29 Å, 1 Zn at 2.33 Å
O ×1 at 0.9334 0.1910 0.7811; neighbours 1 O at 1.24 Å
O ×1 at 0.2429 0.6226 0.7326; neighbours 1 O at 1.27 Å
F ×1 at 0.5264 0.0850 0.4470; neighbours 1 Ti at 1.87 Å, 1 Zn at 2.02 Å
F ×1 at 0.3725 0.7129 0.9888; neighbours 1 Ti at 1.89 Å, 1 Zn at 1.98 Å
F ×1 at 0.3224 0.4852 0.5631; neighbours 1 Ti at 1.86 Å, 1 Zn at 2.17 Å
F ×1 at 0.8528 0.2336 0.0052; neighbours 1 Ti at 1.88 Å, 1 Zn at 2.01 Å
F ×1 at 0.0600 0.9967 0.5294; neighbours 1 Ti at 1.86 Å, 1 Zn at 1.97 Å
F ×1 at 0.8851 0.7124 0.0550; neighbours 1 Ti at 1.89 Å, 1 Zn at 2.00 Å
F ×1 at 0.7375 0.5762 0.4841; neighbours 1 Ti at 1.92 Å, 1 Zn at 1.95 Å
F ×1 at 0.3543 0.2290 0.9328; neighbours 1 Ti at 1.85 Å, 1 Zn at 2.12 Å
F ×1 at 0.2644 0.6968 0.4051; neighbours 1 Ti at 1.75 Å
F ×1 at 0.3032 0.2828 0.0809; neighbours 1 Ti at 1.95 Å, 1 Zn at 2.00 Å
F ×1 at 0.5423 0.9205 0.5935; neighbours 1 Ti at 1.97 Å, 1 Zn at 1.98 Å
F ×1 at 0.9607 0.6313 0.8968; neighbours 1 Ti at 1.75 Å
Volume 199.6 Å³ per formula unit, formation energy -515 kcal/mol

### RbErO2
Space group R-3m (No. 166), 12 atoms in the conventional cell
Cell: a = 3.445 Å, c = 19.376 Å
Rb ×3 at 0.6667 0.3333 0.3333; neighbours 6 O at 2.89 Å
Er ×3 at 0.0000 0.0000 0.5000; neighbours 6 O at 2.29 Å
O ×6 at 0.6667 0.3333 0.5584; neighbours 3 Er at 2.29 Å, 3 Rb at 2.89 Å
Volume 66.4 Å³ per formula unit, formation energy -281 kcal/mol

### AsPO4
Space group Pnma (No. 62), 24 atoms in the conventional cell
Cell: a = 8.331 Å, b = 5.019 Å, c = 7.119 Å
As ×4 at 0.2479 0.2500 0.6991; neighbours 3 O at 1.80 Å
P ×4 at 0.0801 0.2500 0.3189; neighbours 4 O at 1.48–1.57 Å
O ×4 at 0.9231 0.2500 0.4148; neighbours 1 P at 1.48 Å
O ×4 at 0.2328 0.2500 0.4471; neighbours 1 P at 1.57 Å, 1 As at 1.80 Å
O ×8 at 0.6004 0.0038 0.3128; neighbours 1 P at 1.56 Å, 1 As at 1.80 Å
Volume 74.4 Å³ per formula unit, formation energy -276 kcal/mol

### SmNiPb
Space group Pnma (No. 62), 12 atoms in the conventional cell
Cell: a = 7.288 Å, b = 4.570 Å, c = 7.694 Å
Sm ×4 at 0.5136 0.7500 0.7049; neighbours 6 Ni at 3.03–3.38 Å, 6 Pb at 3.17–3.25 Å, 6 Sm at 3.71–4.57 Å
Ni ×4 at 0.8011 0.7500 0.4197; neighbours 4 Pb at 2.63–2.87 Å, 6 Sm at 3.03–3.38 Å
Pb ×4 at 0.6946 0.7500 0.0894; neighbours 4 Ni at 2.63–2.87 Å, 6 Sm at 3.17–3.25 Å
Volume 64.1 Å³ per formula unit, formation energy -42 kcal/mol